Crystal structures (calculated, ±0.07 eV per atom)

### Ba2AlTi2F11
Space group P3_2 (No. 145), 48 atoms in the conventional cell
Cell: a = 7.383 Å, c = 14.193 Å
Ba ×3 at 0.1983 0.5271 0.6664; neighbours 12 F at 2.64–3.34 Å
Ba ×3 at 0.8507 0.8250 0.8021; neighbours 11 F at 2.61–3.41 Å
Ti ×3 at 0.3187 0.3291 0.8833; neighbours 6 F at 2.04–2.30 Å
Ti ×3 at 0.4815 0.1090 0.7246; neighbours 6 F at 2.05–2.29 Å
Al ×3 at 0.8388 0.3404 0.8745; neighbours 6 F at 1.73–1.87 Å
F ×3 at 0.3177 0.4135 0.0237; neighbours 2 Ti at 2.07–2.09 Å, 2 Ba at 2.79–2.85 Å
F ×3 at 0.1731 0.0206 0.9223; neighbours 1 Ti at 2.05 Å, 2 Ba at 2.65–2.69 Å
F ×3 at 0.7624 0.7639 0.4986; neighbours 1 Al at 1.82 Å, 1 Ti at 2.21 Å, 2 Ba at 2.70–3.02 Å
F ×3 at 0.1964 0.5587 0.1816; neighbours 1 Ti at 2.05 Å, 3 Ba at 2.70–3.01 Å
F ×3 at 0.5584 0.9550 0.1945; neighbours 1 Al at 1.78 Å, 3 Ba at 2.71–3.14 Å
F ×3 at 0.9454 0.6691 0.0763; neighbours 2 Ti at 2.04 Å, 1 Ba at 2.72 Å
F ×3 at 0.9105 0.3217 0.9885; neighbours 1 Al at 1.73 Å, 2 Ba at 2.61–3.34 Å
F ×3 at 0.6914 0.8199 0.0250; neighbours 1 Ti at 2.08 Å, 3 Ba at 2.64–3.37 Å
F ×3 at 0.6693 0.4522 0.9083; neighbours 1 Al at 1.87 Å, 2 Ti at 2.23–2.30 Å, 1 Ba at 2.82 Å
F ×3 at 0.6437 0.4269 0.4176; neighbours 1 Al at 1.82 Å, 1 Ti at 2.09 Å, 2 Ba at 2.92–3.32 Å
F ×3 at 0.6030 0.0879 0.8706; neighbours 1 Al at 1.81 Å, 1 Ti at 2.29 Å, 2 Ba at 2.76–3.41 Å
Volume 223.4 Å³ per formula unit, formation energy -59.33 eV per formula unit
Same arrangement of atoms: Ba2Co2AlF11, Ba2Mn2AlF11, Ba2AlV2F11

### CoH6Cl2
Space group P1 (No. 1), 9 atoms in the conventional cell
Cell: a = 3.685 Å, b = 3.688 Å, c = 10.672 Å, α = 80.28 °, β = 80.18 °, γ = 89.89 °
Co ×1 at 0.2214 0.7828 1.0000; neighbours 4 Cl at 2.28 Å
H ×1 at 0.1391 0.0541 0.3419; neighbours 1 H at 0.74 Å
H ×1 at 0.8386 0.0281 0.6556; neighbours 1 H at 0.74 Å
H ×1 at 0.9428 0.8549 0.6619; neighbours 1 H at 0.74 Å
H ×1 at 0.9696 0.1639 0.3417; neighbours 1 H at 0.74 Å
H ×1 at 0.5459 0.5923 0.5013; neighbours 1 H at 0.74 Å
H ×1 at 0.3999 0.4579 0.4975; neighbours 1 H at 0.74 Å
Cl ×1 at 0.6576 0.7198 0.1299; neighbours 2 Co at 2.28 Å
Cl ×1 at 0.2851 0.3460 0.8702; neighbours 2 Co at 2.28 Å
Volume 140.8 Å³ per formula unit, formation energy -3.10 eV per formula unit

### UMn3
Space group Pm-3m (No. 221), 4 atoms in the conventional cell
Cell: a = 3.961 Å
U ×1 at 0.5000 0.5000 0.5000; neighbours 12 Mn at 2.80 Å, 6 U at 3.96 Å
Mn ×3 at 0.5000 0.0000 0.0000; neighbours 4 U at 2.80 Å, 8 Mn at 2.80 Å
Volume 62.2 Å³ per formula unit, formation energy 0.45 eV per formula unit
Same arrangement of atoms: SmPd3, NdHo3, TmPt3, NpIn3